## Relaxed crystal structures (computed, ±5 kJ/mol per atom)

### Ce2Co16Cu
Space group P-3m1 (No. 164), 38 atoms in the conventional cell
Cell: a = 8.348 Å, c = 8.075 Å
Ce ×2 at 0.6667 0.3333 0.2494; neighbours 19 Co at 2.78–3.15 Å, 1 Cu at 2.88 Å, 3 Ce at 4.82 Å
Ce ×2 at 0.0000 0.0000 0.7514; neighbours 18 Co at 2.97–3.25 Å, 5 Ce at 4.02–4.82 Å
Co ×12 at 0.9508 0.3287 0.7508; neighbours 9 Co at 2.33–2.70 Å, 1 Cu at 2.66 Å, 2 Ce at 2.97–3.02 Å
Co ×6 at 0.3333 0.1667 0.0222; neighbours 9 Co at 2.42–2.59 Å, 3 Ce at 3.03–3.25 Å
Co ×6 at 0.6697 0.8348 0.5187; neighbours 8 Co at 2.41–2.59 Å, 1 Cu at 2.63 Å, 3 Ce at 3.04–3.23 Å
Co ×3 at 0.0000 0.5000 0.0000; neighbours 10 Co at 2.38–2.53 Å, 2 Ce at 3.14 Å
Co ×3 at 0.0000 0.5000 0.5000; neighbours 8 Co at 2.39–2.43 Å, 2 Cu at 2.56 Å, 2 Ce at 3.15 Å
Co ×2 at 0.6667 0.3333 0.9053; neighbours 1 Cu at 2.42 Å, 12 Co at 2.53–2.70 Å, 1 Ce at 2.78 Å
Cu ×2 at 0.3333 0.6667 0.3938; neighbours 13 Co at 2.42–2.66 Å, 1 Ce at 2.88 Å
Volume 243.7 Å³ per formula unit, formation energy -130 kJ/mol

### CeCo4Cu
Space group P-6m2 (No. 187), 6 atoms in the conventional cell
Cell: a = 4.919 Å, c = 4.044 Å
Ce ×1 at 0.0000 0.0000 0.5000; neighbours 15 Co at 2.84–3.18 Å, 3 Cu at 2.84 Å, 8 Ce at 4.04–4.92 Å
Co ×1 at 0.6667 0.3333 0.5000; neighbours 6 Co at 2.47 Å, 3 Cu at 2.84 Å, 3 Ce at 2.84 Å
Co ×3 at 0.9981 0.4991 0.0000; neighbours 6 Co at 2.45–2.47 Å, 2 Cu at 2.48 Å, 4 Ce at 3.18 Å
Cu ×1 at 0.3333 0.6667 0.5000; neighbours 9 Co at 2.48–2.84 Å, 3 Ce at 2.84 Å
Volume 84.7 Å³ per formula unit, formation energy -56 kJ/mol

### Sr2CoCu2Ce2YO11
Space group Ima2 (No. 46), 76 atoms in the conventional cell
Cell: a = 33.394 Å, b = 5.432 Å, c = 5.394 Å
Sr ×8 at 0.6826 0.9901 0.4990; neighbours 9 O at 2.42–3.01 Å
Ce ×8 at 0.5760 0.9992 0.5015; neighbours 8 O at 2.23–2.55 Å
Y ×4 at 0.5000 0.5000 0.5016; neighbours 8 O at 2.35 Å
Co ×4 at 0.7500 0.0638 0.9604; neighbours 4 O at 1.81–1.93 Å
Cu ×8 at 0.6300 0.0005 0.0017; neighbours 5 O at 1.92–2.31 Å
O ×8 at 0.6989 0.5349 0.5174; neighbours 1 Co at 1.81 Å, 1 Cu at 2.31 Å, 4 Sr at 2.53–3.01 Å
O ×8 at 0.6232 0.7447 0.2467; neighbours 2 Cu at 1.93 Å, 2 Ce at 2.45–2.51 Å, 2 Sr at 2.71–2.75 Å
O ×8 at 0.5408 0.7515 0.2529; neighbours 2 Ce at 2.23–2.25 Å, 2 Y at 2.35 Å
O ×8 at 0.6249 0.2544 0.7563; neighbours 2 Cu at 1.92 Å, 2 Ce at 2.49–2.55 Å, 2 Sr at 2.71–2.77 Å
O ×8 at 0.5414 0.2485 0.7502; neighbours 2 Ce at 2.23–2.25 Å, 2 Y at 2.36 Å
O ×4 at 0.7500 0.1127 0.6057; neighbours 2 Co at 1.92 Å, 2 Sr at 2.42 Å
Volume 244.6 Å³ per formula unit, formation energy -4998 kJ/mol

### CeCoCuSi2
Space group I-4m2 (No. 119), 10 atoms in the conventional cell
Cell: a = 4.039 Å, c = 9.733 Å
Ce ×2 at 0.0000 0.5000 0.7500; neighbours 10 Si at 3.11–3.64 Å, 4 Cu at 3.16 Å, 4 Co at 3.16 Å, 4 Ce at 4.04 Å
Co ×2 at 0.0000 0.0000 0.5000; neighbours 4 Si at 2.35 Å, 4 Cu at 2.86 Å, 4 Ce at 3.16 Å
Cu ×2 at 0.5000 0.5000 0.5000; neighbours 4 Si at 2.35 Å, 4 Co at 2.86 Å, 4 Ce at 3.16 Å
Si ×4 at 0.0000 0.5000 0.3756; neighbours 2 Cu at 2.35 Å, 2 Co at 2.35 Å, 1 Si at 2.45 Å, 5 Ce at 3.11–3.64 Å
Volume 79.4 Å³ per formula unit, formation energy -315 kJ/mol

---

## Relaxed crystal structures (±0.05 eV per atom)

### Ce2Fe12Co5
Space group R-3m (No. 166), 57 atoms in the conventional cell
Cell: a = 8.443 Å, c = 12.478 Å
Ce ×6 at 0.3333 0.6667 0.3228; neighbours 15 Fe at 3.00–3.22 Å, 4 Co at 3.13–3.29 Å, 4 Ce at 3.90–4.88 Å
Fe ×18 at 0.9598 0.6265 0.3333; neighbours 4 Co at 2.44–2.74 Å, 7 Fe at 2.47–3.49 Å, 2 Ce at 3.00 Å
Fe ×18 at 0.1634 0.8366 0.1751; neighbours 3 Co at 2.42–2.60 Å, 6 Fe at 2.49–2.64 Å, 3 Ce at 3.09–3.22 Å
Co ×9 at 0.5000 0.5000 0.5000; neighbours 8 Fe at 2.42–2.44 Å, 2 Co at 2.60 Å, 2 Ce at 3.29 Å
Co ×6 at 0.3333 0.6667 0.5734; neighbours 4 Co at 2.33–2.60 Å, 9 Fe at 2.60–2.74 Å, 1 Ce at 3.13 Å
Volume 256.8 Å³ per formula unit, formation energy -0.48 eV per formula unit

### Co5Ce2Fe12N3
Space group R-3m (No. 166), 66 atoms in the conventional cell
Cell: a = 8.643 Å, c = 12.553 Å
Ce ×6 at 0.3333 0.6667 0.3214; neighbours 3 N at 2.50 Å, 15 Fe at 3.14–3.35 Å, 4 Co at 3.16–3.35 Å
Fe ×18 at 0.2802 0.0000 0.0000; neighbours 1 N at 1.90 Å, 6 Fe at 2.42–2.71 Å, 4 Co at 2.45–2.69 Å, 2 Ce at 3.14 Å
Fe ×18 at 0.1592 0.3184 0.1794; neighbours 1 N at 1.94 Å, 3 Co at 2.45–2.62 Å, 6 Fe at 2.57–2.71 Å, 3 Ce at 3.16–3.35 Å
Co ×9 at 0.8333 0.6667 0.1667; neighbours 8 Fe at 2.45 Å, 2 Co at 2.66 Å, 2 Ce at 3.35 Å
Co ×6 at 0.3333 0.6667 0.5734; neighbours 4 Co at 2.34–2.66 Å, 9 Fe at 2.62–2.69 Å, 1 Ce at 3.16 Å
N ×9 at 0.1667 0.3333 0.3333; neighbours 4 Fe at 1.90–1.94 Å, 2 Ce at 2.50 Å
Volume 270.7 Å³ per formula unit, formation energy -5.14 eV per formula unit